Crystal structures of NaCO3 (computed, from a machine-learned potential, ±7 meV/atom)

A) P2_1/c, 62.5 Å³ per formula unit, relative energy 0 meV/atom
   Na: 6 O at 2.34–2.41 Å
   C: 3 O at 1.25–1.28 Å
   O: 1 C at 1.25 Å, 3 Na at 2.38–2.41 Å
   O: 1 C at 1.27 Å, 2 Na at 2.37–2.39 Å
   O: 1 C at 1.28 Å, 1 Na at 2.34 Å

B) R-3c, 62.9 Å³ per formula unit, relative energy 5 meV/atom
   Na: 6 O at 2.40 Å
   C: 3 O at 1.26 Å
   O: 1 C at 1.26 Å, 2 Na at 2.40 Å